Relaxed crystal structure (calculated, from a machine-learned potential, ±0.05 eV/atom)

### Fe2Pt
Space group C2/m (No. 12), 6 atoms in the conventional cell
Cell: a = 4.529 Å, b = 2.759 Å, c = 6.382 Å, β = 97.10 °
Fe ×4 at 0.2950 0.0000 0.6571; neighbours 10 Fe at 2.43–3.14 Å, 3 Pt at 2.66–2.70 Å
Pt ×2 at 0.0000 0.0000 0.0000; neighbours 6 Pt at 2.65–2.76 Å, 6 Fe at 2.66–2.70 Å
Volume 39.6 Å³ per formula unit, formation energy -0.085 eV/atom